Crystal structures (calculated, machine-learned potential, ±0.07 eV per atom)

### InSb
Space group Pmmm (No. 47), 2 atoms in the conventional cell
Cell: a = 2.990 Å, b = 3.223 Å, c = 5.552 Å
In ×1 at 0.5000 0.0000 0.0000; neighbours 4 In at 2.99–3.22 Å, 4 Sb at 3.21 Å
Sb ×1 at 0.5000 0.5000 0.5000; neighbours 4 Sb at 2.99–3.22 Å, 4 In at 3.21 Å
Volume 53.5 Å³ per formula unit, formation energy 0.07 eV per formula unit

### Cs2AuAsBr6
Space group Fm-3m (No. 225), 40 atoms in the conventional cell
Cell: a = 10.770 Å
Cs ×8 at 0.7500 0.7500 0.7500; neighbours 12 Br at 3.81 Å
As ×4 at 0.5000 0.0000 0.5000; neighbours 6 Br at 2.64 Å
Au ×4 at 0.0000 0.0000 0.5000; neighbours 6 Br at 2.74 Å
Br ×24 at 0.7452 0.0000 0.5000; neighbours 1 As at 2.64 Å, 1 Au at 2.74 Å, 4 Cs at 3.81 Å
Volume 312.3 Å³ per formula unit, formation energy -10.13 eV per formula unit

### Eu2FeNbO6
Space group Fm-3m (No. 225), 40 atoms in the conventional cell
Cell: a = 7.908 Å
Eu ×8 at 0.7500 0.7500 0.2500; neighbours 12 O at 2.80 Å
Nb ×4 at 0.5000 0.0000 0.0000; neighbours 6 O at 1.97 Å
Fe ×4 at 0.5000 0.5000 0.0000; neighbours 6 O at 1.99 Å
O ×24 at 0.2514 0.0000 0.0000; neighbours 1 Nb at 1.97 Å, 1 Fe at 1.99 Å, 4 Eu at 2.80 Å
Volume 123.6 Å³ per formula unit, formation energy -29.03 eV per formula unit

### Zn3P2O8
Space group P2_1/c (No. 14), 26 atoms in the conventional cell
Cell: a = 5.032 Å, b = 8.382 Å, c = 8.656 Å, β = 120.21 °
Zn ×4 at 0.9645 0.8610 0.3825; neighbours 5 O at 1.94–2.35 Å
Zn ×2 at 0.0000 0.5000 0.5000; neighbours 6 O at 2.00–2.20 Å
P ×4 at 0.6609 0.1914 0.1960; neighbours 4 O at 1.52–1.55 Å
O ×4 at 0.8139 0.3578 0.2531; neighbours 1 P at 1.55 Å, 2 Zn at 1.98–2.20 Å
O ×4 at 0.8055 0.0786 0.3583; neighbours 1 P at 1.54 Å, 2 Zn at 1.96–2.00 Å
O ×4 at 0.3143 0.1972 0.1260; neighbours 1 P at 1.53 Å, 2 Zn at 1.94–2.16 Å
O ×4 at 0.7239 0.3665 0.5508; neighbours 1 P at 1.52 Å, 2 Zn at 2.00–2.35 Å
Volume 157.8 Å³ per formula unit, formation energy -30.01 eV per formula unit

### GdRuGa3
Space group Pm-3m (No. 221), 15 atoms in the conventional cell
Cell: a = 6.389 Å
Gd ×3 at 0.0000 0.0000 0.5000; neighbours 10 Ga at 2.95–3.19 Å, 4 Ru at 3.19 Å, 8 Gd at 4.52 Å
Ga ×1 at 0.0000 0.0000 0.0000; neighbours 6 Gd at 3.19 Å
Ga ×8 at 0.7092 0.7092 0.2908; neighbours 3 Ru at 2.65 Å, 3 Ga at 2.67 Å, 3 Gd at 2.95 Å
Ru ×3 at 0.5000 0.5000 0.0000; neighbours 8 Ga at 2.65 Å, 4 Gd at 3.19 Å
Volume 86.9 Å³ per formula unit, formation energy -3.18 eV per formula unit

### SrAcTl2
Space group Fm-3m (No. 225), 16 atoms in the conventional cell
Cell: a = 8.074 Å
Sr ×4 at 0.0000 0.0000 0.5000; neighbours 8 Tl at 3.50 Å, 6 Ac at 4.04 Å
Ac ×4 at 0.0000 0.0000 0.0000; neighbours 8 Tl at 3.50 Å, 6 Sr at 4.04 Å
Tl ×8 at 0.7500 0.2500 0.2500; neighbours 4 Ac at 3.50 Å, 4 Sr at 3.50 Å
Volume 131.6 Å³ per formula unit, formation energy -2.10 eV per formula unit

### Y2PdGa
Space group Pmm2 (No. 25), 4 atoms in the conventional cell
Cell: a = 3.539 Å, b = 4.960 Å, c = 4.960 Å
Y ×1 at 0.5000 0.0000 0.8754; neighbours 4 Pd at 3.04–3.06 Å, 4 Ga at 3.05 Å, 6 Y at 3.50–3.54 Å
Y ×1 at 0.5000 0.5000 0.3740; neighbours 4 Ga at 3.04 Å, 4 Pd at 3.05 Å, 6 Y at 3.50–3.54 Å
Ga ×1 at 0.0000 0.5000 0.8729; neighbours 8 Y at 3.04 Å
Pd ×1 at 0.0000 0.0000 0.3777; neighbours 8 Y at 3.04–3.06 Å
Volume 87.0 Å³ per formula unit, formation energy -3.05 eV per formula unit

### DyCoSi2
Space group Cmcm (No. 63), 16 atoms in the conventional cell
Cell: a = 4.002 Å, b = 16.289 Å, c = 3.938 Å
Dy ×4 at 0.5000 0.3913 0.7500; neighbours 10 Si at 3.01–3.17 Å, 5 Co at 3.03–3.47 Å, 6 Dy at 3.94–4.05 Å
Co ×4 at 0.5000 0.1781 0.7500; neighbours 5 Si at 2.21–2.32 Å, 5 Dy at 3.03–3.47 Å
Si ×4 at 0.5000 0.2502 0.2500; neighbours 4 Co at 2.29–2.32 Å, 4 Dy at 3.03–3.05 Å
Si ×4 at 0.0000 0.4577 0.2500; neighbours 1 Co at 2.21 Å, 2 Si at 2.40 Å, 6 Dy at 3.01–3.17 Å
Volume 64.2 Å³ per formula unit, formation energy -3.10 eV per formula unit